## Crystal structure (computed, from a machine-learned potential, ±3 kJ/mol per atom)

### Mg2BiTaO6
Space group P2_1/m (No. 11), 20 atoms in the conventional cell
Cell: a = 5.513 Å, b = 7.873 Å, c = 5.534 Å, β = 93.28 °
Mg ×2 at 0.4701 0.2500 0.0188; neighbours 4 O at 1.99–2.20 Å
Mg ×2 at 0.9719 0.2500 0.4791; neighbours 4 O at 2.00–2.07 Å
Ta ×2 at 0.0000 0.0000 0.0000; neighbours 6 O at 1.94–2.15 Å
Bi ×2 at 0.5000 0.0000 0.5000; neighbours 6 O at 2.25–2.41 Å
O ×4 at 0.3192 0.5715 0.1245; neighbours 1 Ta at 1.94 Å, 1 Mg at 2.01 Å, 1 Bi at 2.32 Å
O ×4 at 0.1339 0.4278 0.6940; neighbours 1 Ta at 1.97 Å, 1 Mg at 2.01 Å, 1 Bi at 2.41 Å
O ×2 at 0.9065 0.7500 0.8676; neighbours 2 Mg at 2.07–2.20 Å, 2 Ta at 2.15 Å
O ×2 at 0.6238 0.2500 0.3531; neighbours 2 Mg at 1.99 Å, 2 Bi at 2.25 Å
Volume 119.9 Å³ per formula unit, formation energy -2374 kJ/mol